Crystal structures (calculated, machine-learned potential, ±0.05 eV/atom)

LiFePO4
Space group Cc (No. 9), 28 atoms in the conventional cell
Cell: a = 8.516 Å, b = 4.962 Å, c = 8.431 Å, β = 108.30 °
Li ×4 at 0.2569 0.1898 0.5058; neighbours 4 O at 1.94–2.00 Å
Fe ×4 at 0.4992 0.3088 0.2499; neighbours 4 O at 2.00 Å
P ×4 at 0.1262 0.3017 0.1260; neighbours 4 O at 1.53 Å
O ×4 at 0.1495 0.6076 0.1483; neighbours 1 P at 1.53 Å, 1 Li at 2.00 Å, 1 Fe at 2.01 Å
O ×4 at 0.2809 0.1801 0.0966; neighbours 1 P at 1.54 Å, 1 Li at 1.97 Å, 1 Fe at 2.01 Å
O ×4 at 0.0997 0.1782 0.2829; neighbours 1 P at 1.54 Å, 1 Li at 1.94 Å, 1 Fe at 2.01 Å
O ×4 at 0.4736 0.2693 0.4768; neighbours 1 P at 1.54 Å, 1 Li at 1.98 Å, 1 Fe at 2.00 Å
Volume 84.6 Å³ per formula unit, formation energy -2.341 eV/atom

Tb3Sc
Space group I4/mmm (No. 139), 8 atoms in the conventional cell
Cell: a = 4.910 Å, c = 9.761 Å
Tb ×4 at 0.0000 0.5000 0.2500; neighbours 8 Tb at 3.46 Å, 4 Sc at 3.46 Å
Tb ×2 at 0.5000 0.5000 0.0000; neighbours 8 Tb at 3.46 Å, 4 Sc at 3.47 Å
Sc ×2 at 0.0000 0.0000 0.0000; neighbours 12 Tb at 3.46 Å
Volume 117.7 Å³ per formula unit, formation energy 0.056 eV/atom
Same arrangement of atoms: VPt3, Ac3Lu, In3Ga, CaEu3

Mo3W9PN3O40
Space group P2_1 (No. 4), 112 atoms in the conventional cell
Cell: a = 11.035 Å, b = 14.154 Å, c = 12.828 Å, β = 95.24 °
Mo ×2 at 0.3397 0.2569 0.6551; neighbours 5 O at 1.67–2.72 Å
Mo ×2 at 0.2957 0.1925 0.0241; neighbours 5 O at 1.67–2.68 Å
Mo ×2 at 0.4822 0.0653 0.8330; neighbours 6 O at 1.66–2.43 Å
P ×2 at 0.1646 0.0506 0.7804; neighbours 4 O at 1.53 Å
W ×2 at 0.0273 0.2332 0.6450; neighbours 6 O at 1.71–2.26 Å
W ×2 at 0.9965 0.1918 0.9271; neighbours 6 O at 1.69–2.29 Å
W ×2 at 0.1929 0.0934 0.5008; neighbours 6 O at 1.69–2.55 Å
W ×2 at 0.1212 0.0026 0.0546; neighbours 6 O at 1.71–2.51 Å
W ×2 at 0.3632 0.9043 0.6513; neighbours 6 O at 1.69–2.40 Å
W ×2 at 0.3380 0.8678 0.9075; neighbours 6 O at 1.69–2.40 Å
W ×2 at 0.9140 0.9940 0.5933; neighbours 6 O at 1.70–2.43 Å
W ×2 at 0.8806 0.9581 0.8478; neighbours 6 O at 1.68–2.45 Å
W ×2 at 0.0717 0.8165 0.7236; neighbours 6 O at 1.70–2.40 Å
N ×2 at 0.7037 0.2891 0.7552
N ×2 at 0.6904 0.7861 0.6783
N ×2 at 0.0526 0.4517 0.7186; neighbours 1 O at 1.07 Å
O ×2 at 0.1710 0.1243 0.6940; neighbours 1 P at 1.53 Å, 2 W at 2.26–2.55 Å, 1 Mo at 2.72 Å
O ×2 at 0.1486 0.0912 0.8885; neighbours 1 P at 1.53 Å, 2 W at 2.29–2.51 Å, 1 Mo at 2.68 Å
O ×2 at 0.0570 0.9841 0.7487; neighbours 1 P at 1.54 Å, 3 W at 2.40–2.45 Å
O ×2 at 0.2837 0.9948 0.7882; neighbours 1 P at 1.53 Å, 2 W at 2.40 Å, 1 Mo at 2.43 Å
O ×2 at 0.4311 0.3492 0.6408; neighbours 1 Mo at 1.67 Å
O ×2 at 0.3784 0.2661 0.1035; neighbours 1 Mo at 1.67 Å
O ×2 at 0.6248 0.1005 0.8619; neighbours 1 Mo at 1.66 Å
O ×2 at 0.9431 0.3312 0.6084; neighbours 1 W at 1.71 Å
O ×2 at 0.8922 0.2678 0.9673; neighbours 1 W at 1.69 Å
O ×2 at 0.1969 0.0832 0.3697; neighbours 1 W at 1.69 Å
O ×2 at 0.0978 0.9535 0.1729; neighbours 1 W at 1.71 Å
O ×2 at 0.8097 0.9892 0.4878; neighbours 1 W at 1.70 Å
O ×2 at 0.7543 0.9312 0.9061; neighbours 1 W at 1.68 Å
O ×2 at 0.0604 0.6988 0.7000; neighbours 1 W at 1.70 Å
O ×2 at 0.4385 0.8391 0.5681; neighbours 1 W at 1.69 Å
O ×2 at 0.3933 0.7779 0.9839; neighbours 1 W at 1.69 Å
O ×2 at 0.1890 0.3047 0.6763; neighbours 1 Mo at 1.84 Å, 1 W at 2.06 Å
O ×2 at 0.1526 0.2538 0.9788; neighbours 1 Mo at 1.85 Å, 1 W at 1.99 Å
O ×2 at 0.3199 0.1933 0.5331; neighbours 1 Mo at 1.80 Å, 1 W at 2.01 Å
O ×2 at 0.2501 0.0973 0.1041; neighbours 1 Mo at 1.79 Å, 1 W at 2.02 Å
O ×2 at 0.0899 0.2005 0.5178; neighbours 2 W at 1.89–1.92 Å
O ×2 at 0.0238 0.1126 0.0495; neighbours 2 W at 1.89–1.93 Å
O ×2 at 0.9657 0.8691 0.6083; neighbours 2 W at 1.86–1.95 Å
O ×2 at 0.9397 0.8378 0.8057; neighbours 2 W at 1.90–1.92 Å
O ×2 at 0.8181 0.9799 0.7073; neighbours 2 W at 1.89 Å
O ×2 at 0.4898 0.9950 0.7140; neighbours 1 Mo at 1.83 Å, 1 W at 2.01 Å
O ×2 at 0.4674 0.9625 0.9211; neighbours 1 Mo at 1.86 Å, 1 W at 1.96 Å
O ×2 at 0.4010 0.8378 0.7780; neighbours 2 W at 1.89–1.91 Å
O ×2 at 0.4175 0.1778 0.7478; neighbours 2 Mo at 1.79–2.02 Å
O ×2 at 0.3942 0.1445 0.9337; neighbours 2 Mo at 1.79–2.02 Å
O ×2 at 0.0453 0.5147 0.6727; neighbours 1 N at 1.07 Å
O ×2 at 0.3046 0.0069 0.5616; neighbours 2 W at 1.86–1.93 Å
O ×2 at 0.2509 0.9370 0.0035; neighbours 2 W at 1.87–1.90 Å
O ×2 at 0.0154 0.2385 0.7920; neighbours 2 W at 1.88–1.90 Å
O ×2 at 0.9240 0.1297 0.6273; neighbours 2 W at 1.86–1.97 Å
O ×2 at 0.8989 0.0903 0.8709; neighbours 2 W at 1.90 Å
O ×2 at 0.0578 0.0192 0.5214; neighbours 2 W at 1.86–1.94 Å
O ×2 at 0.0039 0.9454 0.9659; neighbours 2 W at 1.83–1.95 Å
O ×2 at 0.2067 0.8524 0.6441; neighbours 2 W at 1.87–1.95 Å
O ×2 at 0.1867 0.8220 0.8414; neighbours 2 W at 1.88–1.91 Å
Volume 997.6 Å³ per formula unit, formation energy -1.736 eV/atom


Crystal structures (±6 kJ/mol per atom)

### AcAu3
Space group P6_3/mmc (No. 194), 8 atoms in the conventional cell
Cell: a = 6.744 Å, c = 4.700 Å
Ac ×2 at 0.3333 0.6667 0.7500; neighbours 12 Au at 3.23–3.38 Å, 8 Ac at 4.55–4.70 Å
Au ×6 at 0.1440 0.2880 0.2500; neighbours 6 Au at 2.89–2.91 Å, 4 Ac at 3.23–3.38 Å
Volume 92.6 Å³ per formula unit, formation energy -223 kJ/mol

### Rb2Cr2U2O15F2
Space group P2_1/c (No. 14), 92 atoms in the conventional cell
Cell: a = 13.385 Å, b = 9.438 Å, c = 13.173 Å, β = 102.84 °
Rb ×4 at 0.0805 0.8577 0.4134; neighbours 9 O at 2.82–3.61 Å, 1 F at 2.85 Å
Rb ×4 at 0.4800 0.1187 0.8228; neighbours 8 O at 2.89–3.34 Å, 1 F at 2.97 Å
U ×4 at 0.2432 0.1811 0.5659; neighbours 5 O at 1.78–2.33 Å, 2 F at 2.33–2.35 Å
U ×4 at 0.2466 0.8162 0.7061; neighbours 5 O at 1.79–2.34 Å, 2 F at 2.32–2.34 Å
Cr ×4 at 0.2724 0.9477 0.9774; neighbours 4 O at 1.60–1.67 Å
Cr ×4 at 0.2707 0.0651 0.2860; neighbours 4 O at 1.60–1.67 Å
O ×4 at 0.1092 0.1381 0.5270; neighbours 1 U at 1.80 Å, 2 Rb at 2.82–3.02 Å
O ×4 at 0.3765 0.2180 0.6077; neighbours 1 U at 1.78 Å, 1 Rb at 3.01 Å
O ×4 at 0.1122 0.8286 0.6509; neighbours 1 U at 1.79 Å, 1 Rb at 3.07 Å
O ×4 at 0.3820 0.8097 0.7579; neighbours 1 U at 1.79 Å, 2 Rb at 2.94–3.23 Å
O ×4 at 0.2130 0.8624 0.8696; neighbours 1 Cr at 1.67 Å, 1 U at 2.34 Å, 1 Rb at 2.87 Å
O ×4 at 0.2143 0.1013 0.9846; neighbours 1 Cr at 1.66 Å, 1 U at 2.31 Å
O ×4 at 0.2682 0.8505 0.0815; neighbours 1 Cr at 1.66 Å, 1 U at 2.34 Å, 2 Rb at 3.34–3.55 Å
O ×4 at 0.3897 0.9755 0.9747; neighbours 1 Cr at 1.60 Å, 2 Rb at 2.89–2.98 Å
O ×4 at 0.2053 0.1639 0.1896; neighbours 1 Cr at 1.66 Å, 1 U at 2.33 Å
O ×4 at 0.2206 0.9019 0.2775; neighbours 1 Cr at 1.67 Å, 1 U at 2.32 Å, 1 Rb at 2.90 Å
O ×4 at 0.2621 0.1361 0.3988; neighbours 1 Cr at 1.66 Å, 1 U at 2.31 Å, 1 Rb at 3.61 Å
O ×4 at 0.3883 0.0601 0.2779; neighbours 1 Cr at 1.60 Å, 2 Rb at 2.96–3.27 Å
O ×4 at 0.5281 0.4524 0.9937; neighbours 1 O at 1.21 Å
O ×4 at 0.9959 0.4957 0.3859; neighbours 1 O at 1.20 Å, 1 Rb at 3.59 Å
O ×4 at 0.9790 0.9415 0.1874; neighbours 1 O at 1.20 Å, 1 Rb at 3.09 Å
F ×4 at 0.2619 0.0598 0.7250; neighbours 2 U at 2.32–2.35 Å, 1 Rb at 2.97 Å
F ×4 at 0.2652 0.9366 0.5560; neighbours 2 U at 2.33 Å, 1 Rb at 2.85 Å
Volume 405.6 Å³ per formula unit, formation energy -4999 kJ/mol

### Sr3V2N4
Space group Pnna (No. 52), 36 atoms in the conventional cell
Cell: a = 5.890 Å, b = 10.029 Å, c = 9.628 Å
Sr ×8 at 0.6179 0.6577 0.9200; neighbours 6 N at 2.56–3.24 Å
Sr ×4 at 0.7500 0.0000 0.9020; neighbours 6 N at 2.68–2.86 Å
V ×4 at 0.7500 0.0000 0.2354; neighbours 4 N at 1.89 Å, 2 V at 2.58 Å
V ×4 at 0.6511 0.7500 0.2500; neighbours 4 N at 1.96–2.02 Å, 2 V at 2.58 Å
N ×8 at 0.8490 0.8530 0.1263; neighbours 2 V at 1.90–1.96 Å, 5 Sr at 2.56–3.24 Å
N ×8 at 0.5107 0.9157 0.3327; neighbours 2 V at 1.89–2.02 Å, 4 Sr at 2.57–2.86 Å
Volume 142.2 Å³ per formula unit, formation energy -810 kJ/mol